## Crystal structures (calculated, ±1.2 kcal/mol per atom)

### K3NaFeCl6
Space group C2/c (No. 15), 44 atoms in the conventional cell
Cell: a = 10.247 Å, b = 20.554 Å, c = 7.271 Å, β = 122.80 °
K ×8 at 0.2443 0.1651 0.5838; neighbours 6 Cl at 2.98–3.46 Å
K ×4 at 0.0000 0.2953 0.7500; neighbours 6 Cl at 2.96–3.44 Å
Na ×4 at 0.5000 0.0059 0.2500; neighbours 6 Cl at 2.65–2.87 Å
Fe ×4 at 0.0000 0.0000 0.0000; neighbours 4 Cl at 2.32–2.47 Å
Cl ×8 at 0.1242 0.2015 0.1222; neighbours 5 K at 2.98–3.44 Å
Cl ×8 at 0.9914 0.4052 0.4803; neighbours 2 Na at 2.65–2.69 Å, 3 K at 2.96–3.32 Å
Cl ×8 at 0.6803 0.4943 0.9012; neighbours 2 Fe at 2.32–2.47 Å, 1 Na at 2.87 Å, 1 K at 3.46 Å
Volume 321.8 Å³ per formula unit, formation energy -448 kcal/mol

### Li2CuTiO4
Space group P-1 (No. 2), 8 atoms in the conventional cell
Cell: a = 2.988 Å, b = 5.015 Å, c = 5.045 Å, α = 106.01 °, β = 94.73 °, γ = 91.83 °
Li ×1 at 0.0000 0.0000 0.0000; neighbours 6 O at 2.08–2.42 Å
Li ×1 at 0.5000 0.0000 0.5000; neighbours 6 O at 2.04–2.12 Å
Ti ×1 at 0.0000 0.5000 0.5000; neighbours 6 O at 1.91–2.03 Å
Cu ×1 at 0.5000 0.5000 0.0000; neighbours 6 O at 1.96–2.34 Å
O ×2 at 0.9590 0.7411 0.2668; neighbours 1 Ti at 1.91 Å, 2 Cu at 1.96–2.34 Å, 3 Li at 2.10–2.12 Å
O ×2 at 0.5326 0.7196 0.7254; neighbours 2 Ti at 1.98–2.03 Å, 1 Cu at 2.00 Å, 3 Li at 2.04–2.42 Å
Volume 72.3 Å³ per formula unit, formation energy -423 kcal/mol

### RbAg5S3
Space group P-62c (No. 190), 54 atoms in the conventional cell
Cell: a = 13.294 Å, c = 8.009 Å
Rb ×4 at 0.3333 0.6667 0.5007; neighbours 6 S at 3.25 Å
Rb ×2 at 0.0000 0.0000 0.5000; neighbours 6 S at 3.26 Å
Ag ×6 at 0.6330 0.6341 0.2500; neighbours 3 S at 2.50–2.67 Å
Ag ×6 at 0.0000 0.5339 0.5000; neighbours 2 S at 2.39 Å
Ag ×12 at 0.1831 0.8499 0.5005; neighbours 2 S at 2.38 Å
Ag ×6 at 0.2976 0.2939 0.7500; neighbours 3 S at 2.51–2.71 Å
S ×6 at 0.0829 0.2211 0.7500; neighbours 4 Ag at 2.38–2.67 Å, 2 Rb at 3.26 Å
S ×6 at 0.4169 0.5295 0.7500; neighbours 4 Ag at 2.39–2.71 Å, 2 Rb at 3.25 Å
S ×6 at 0.4436 0.2236 0.7500; neighbours 4 Ag at 2.39–2.60 Å, 2 Rb at 3.26 Å
Volume 204.3 Å³ per formula unit, formation energy -77 kcal/mol

### Zr5Ti5Pb6
Space group Amm2 (No. 38), 32 atoms in the conventional cell
Cell: a = 5.615 Å, b = 14.193 Å, c = 8.436 Å
Zr ×4 at 0.5000 0.6174 0.3830; neighbours 5 Pb at 2.91–3.13 Å, 5 Zr at 3.33–3.45 Å, 5 Ti at 3.49–3.58 Å
Zr ×2 at 0.0000 0.0000 0.7507; neighbours 5 Pb at 2.89–3.09 Å, 6 Zr at 3.45–3.47 Å, 4 Ti at 3.48 Å
Zr ×4 at 0.0000 0.3843 0.6126; neighbours 5 Pb at 2.90–3.12 Å, 4 Zr at 3.28–3.47 Å, 6 Ti at 3.47–3.65 Å
Ti ×8 at 0.2504 0.1685 0.5019; neighbours 3 Ti at 2.80–3.47 Å, 6 Pb at 2.89–2.93 Å, 5 Zr at 3.48–3.65 Å
Ti ×2 at 0.5000 0.0000 0.2545; neighbours 5 Pb at 2.80–3.05 Å, 6 Zr at 3.47–3.55 Å, 4 Ti at 3.47 Å
Pb ×2 at 0.5000 0.0000 0.5991; neighbours 5 Ti at 2.89–2.91 Å, 4 Zr at 2.92–3.09 Å, 2 Pb at 3.29 Å
Pb ×4 at 0.5000 0.8049 0.2020; neighbours 5 Ti at 2.80–2.93 Å, 4 Zr at 2.91–3.12 Å, 2 Pb at 3.27 Å
Pb ×2 at 0.0000 0.0000 0.3955; neighbours 3 Zr at 2.90–3.00 Å, 6 Ti at 2.92–3.05 Å, 2 Pb at 3.29 Å
Pb ×4 at 0.0000 0.2013 0.7986; neighbours 5 Zr at 2.89–3.13 Å, 4 Ti at 2.89–2.91 Å, 2 Pb at 3.27 Å
Volume 336.2 Å³ per formula unit, formation energy -127 kcal/mol

Mg2CrV3S8
Space group R-3m (No. 166), 42 atoms in the conventional cell
Cell: a = 7.164 Å, c = 17.810 Å
Mg ×6 at 0.0000 0.0000 0.6253; neighbours 4 S at 2.40 Å
V ×9 at 0.5000 0.0000 0.5000; neighbours 6 S at 2.44 Å
Cr ×3 at 0.3333 0.6667 0.6667; neighbours 6 S at 2.42 Å
S ×18 at 0.1825 0.3650 0.5810; neighbours 1 Mg at 2.40 Å, 1 Cr at 2.42 Å, 2 V at 2.45 Å
S ×6 at 0.6667 0.3333 0.5726; neighbours 1 Mg at 2.41 Å, 3 V at 2.44 Å
Volume 264.0 Å³ per formula unit, formation energy -388 kcal/mol

ErTa3
Space group Fm-3m (No. 225), 16 atoms in the conventional cell
Cell: a = 6.813 Å
Er ×4 at 0.0000 0.0000 0.5000; neighbours 14 Ta at 2.95–3.41 Å
Ta ×8 at 0.7500 0.2500 0.2500; neighbours 10 Ta at 2.95–3.41 Å, 4 Er at 2.95 Å
Ta ×4 at 0.0000 0.0000 0.0000; neighbours 8 Ta at 2.95 Å, 6 Er at 3.41 Å
Volume 79.0 Å³ per formula unit, formation energy 31 kcal/mol

Ti4H7
Space group P-43m (No. 215), 11 atoms in the conventional cell
Cell: a = 4.375 Å
Ti ×4 at 0.2540 0.7460 0.7460; neighbours 7 H at 1.88–1.92 Å
H ×3 at 0.5000 0.0000 0.0000; neighbours 4 Ti at 1.90 Å
H ×3 at 0.0000 0.5000 0.5000; neighbours 4 Ti at 1.88 Å
H ×1 at 0.0000 0.0000 0.0000; neighbours 4 Ti at 1.92 Å
Volume 83.7 Å³ per formula unit, formation energy -121 kcal/mol

Ho10Te7S10
Space group P-1 (No. 2), 27 atoms in the conventional cell
Cell: a = 7.564 Å, b = 9.563 Å, c = 11.292 Å, α = 90.74 °, β = 102.73 °, γ = 111.30 °
Ho ×2 at 0.7888 0.0907 0.9696; neighbours 4 S at 2.70–2.78 Å, 4 Te at 3.25 Å
Ho ×2 at 0.1705 0.4870 0.1640; neighbours 4 S at 2.66–2.73 Å, 3 Te at 3.07–3.25 Å
Ho ×2 at 0.5654 0.9001 0.3642; neighbours 4 S at 2.68–2.72 Å, 2 Te at 3.08 Å
Ho ×2 at 0.6140 0.2980 0.2254; neighbours 4 S at 2.66–2.76 Å, 3 Te at 3.06–3.24 Å
Ho ×2 at 0.9674 0.3016 0.5681; neighbours 4 S at 2.67–2.70 Å, 2 Te at 3.07 Å
Te ×2 at 0.2566 0.2564 0.9920; neighbours 1 Te at 2.82 Å, 4 Ho at 3.24–3.26 Å
Te ×2 at 0.1493 0.1497 0.2077; neighbours 1 Te at 2.82 Å, 4 Ho at 3.22–3.26 Å
Te ×1 at 0.0000 0.0000 0.5000; neighbours 4 Ho at 3.08 Å
Te ×2 at 0.3865 0.3865 0.7244; neighbours 4 Ho at 3.06 Å
S ×2 at 0.7981 0.3645 0.0400; neighbours 4 Ho at 2.66–2.73 Å
S ×2 at 0.1917 0.7657 0.2409; neighbours 4 Ho at 2.67–2.77 Å
S ×2 at 0.5917 0.0240 0.1544; neighbours 4 Ho at 2.66–2.78 Å
S ×2 at 0.5900 0.1781 0.4429; neighbours 4 Ho at 2.69–2.74 Å
S ×2 at 0.9994 0.4207 0.3564; neighbours 4 Ho at 2.68–2.76 Å
Volume 738.4 Å³ per formula unit, formation energy -1244 kcal/mol

Li3La3Mo2O12
Space group Ia-3d (No. 230), 160 atoms in the conventional cell
Cell: a = 12.551 Å
Li ×24 at 0.6250 0.0000 0.7500; neighbours 4 O at 1.92 Å
La ×24 at 0.1250 0.0000 0.2500; neighbours 8 O at 2.45–2.54 Å
Mo ×16 at 0.0000 0.0000 0.0000; neighbours 6 O at 1.92 Å
O ×96 at 0.2794 0.8914 0.3005; neighbours 1 Mo at 1.92 Å, 1 Li at 1.92 Å, 2 La at 2.45–2.54 Å
Volume 247.1 Å³ per formula unit, formation energy -1315 kcal/mol

GdPdBi
Space group F-43m (No. 216), 12 atoms in the conventional cell
Cell: a = 6.642 Å
Gd ×4 at 0.2500 0.7500 0.7500; neighbours 4 Pd at 2.88 Å, 6 Bi at 3.32 Å, 12 Gd at 4.70 Å
Bi ×4 at 0.7500 0.2500 0.2500; neighbours 4 Pd at 2.88 Å, 6 Gd at 3.32 Å
Pd ×4 at 0.0000 0.0000 0.5000; neighbours 4 Gd at 2.88 Å, 4 Bi at 2.88 Å
Volume 73.2 Å³ per formula unit, formation energy -74 kcal/mol